Relaxed crystal structures (computed, from a machine-learned potential, ±1.2 kcal/mol per atom)

### Cd7SnN6
Space group Pbcn (No. 60), 56 atoms in the conventional cell
Cell: a = 11.740 Å, b = 6.216 Å, c = 12.021 Å
Cd ×8 at 0.5423 0.2148 0.9976
Cd ×8 at 0.7160 0.2104 0.6657
Cd ×8 at 0.7763 0.0515 0.9213
Cd ×4 at 0.5000 0.9970 0.7500
Sn ×4 at 0.5000 0.5071 0.7500
N ×8 at 0.6134 0.2916 0.8249
N ×8 at 0.6450 0.1618 0.4995
N ×8 at 0.9005 0.2261 0.6673
Volume 219.3 Å³ per formula unit, formation energy 155 kcal/mol

---

### Sr2CdN2
Space group I4/mmm (No. 139), 10 atoms in the conventional cell
Cell: a = 3.832 Å, c = 13.693 Å
Sr ×4 at 0.0000 0.0000 0.3351
Cd ×2 at 0.5000 0.5000 0.5000
N ×4 at 0.5000 0.5000 0.6498
Volume 100.5 Å³ per formula unit, formation energy -54 kcal/mol
Same arrangement of atoms: Sr2MgN2, Ca2CdN2, Ca2ZnN2, Sr2ZnN2

---

### TlCdN3
Space group P1 (No. 1), 5 atoms in the conventional cell
Cell: a = 3.226 Å, b = 5.041 Å, c = 6.212 Å, α = 66.54 °, β = 78.72 °, γ = 77.79 °
Tl ×1 at 0.5360 0.4747 0.2170
Cd ×1 at 0.2273 0.1348 0.9501
N ×1 at 0.7479 0.7963 0.6112
N ×1 at 0.5314 0.0184 0.6098
N ×1 at 0.9574 0.5758 0.6119
Volume 89.9 Å³ per formula unit, formation energy 69 kcal/mol

---

### ZnCd2N2
Space group I4/mmm (No. 139), 10 atoms in the conventional cell
Cell: a = 3.375 Å, c = 12.710 Å
Zn ×2 at 0.0000 0.0000 0.5000
Cd ×4 at 0.5000 0.5000 0.6664
N ×4 at 0.0000 0.0000 0.6452
Volume 72.4 Å³ per formula unit, formation energy 46 kcal/mol
Same arrangement of atoms: Ho2S2F, Tb2S2F, Dy2S2F

---

### ZnCd2N2
Space group R-3m (No. 166), 15 atoms in the conventional cell
Cell: a = 3.865 Å, c = 19.315 Å
Zn ×3 at 0.3333 0.6667 0.1667
Cd ×6 at 0.6667 0.3333 0.0562
N ×6 at 0.3333 0.6667 0.2620
Volume 83.2 Å³ per formula unit, formation energy 40 kcal/mol

---

### CdZrN2
Space group P4/nmm (No. 129), 8 atoms in the conventional cell, origin choice 2
Cell: a = 3.798 Å, c = 8.409 Å
Zr ×2 at 0.2500 0.2500 0.6082
Cd ×2 at 0.2500 0.2500 0.1156
N ×2 at 0.2500 0.7500 0.5000
N ×2 at 0.2500 0.2500 0.8541
Volume 60.7 Å³ per formula unit, formation energy -58 kcal/mol